# Relaxed crystal structures (calculated, from a machine-learned potential, ±1.2 kcal/mol per atom)

### Rb6V2U5O23
Space group P2_1/c (No. 14), 144 atoms in the conventional cell
Cell: a = 7.144 Å, b = 14.076 Å, c = 25.881 Å, β = 105.70 °
Rb ×4 at 0.7476 0.8680 0.7488; neighbours 9 O at 2.84–3.55 Å
Rb ×4 at 0.6818 0.1022 0.1683; neighbours 8 O at 2.76–3.68 Å
Rb ×4 at 0.1677 0.9466 0.6535; neighbours 8 O at 2.69–3.32 Å
Rb ×4 at 0.9258 0.9685 0.9188; neighbours 8 O at 2.72–3.51 Å
Rb ×4 at 0.4185 0.4401 0.9229; neighbours 10 O at 2.80–3.76 Å
Rb ×2 at 0.5000 0.5000 0.5000; neighbours 8 O at 2.80–3.61 Å
Rb ×2 at 0.0000 0.0000 0.5000; neighbours 8 O at 2.75–3.40 Å
U ×4 at 0.7176 0.2280 0.5433; neighbours 7 O at 1.85–2.59 Å
U ×4 at 0.1248 0.2742 0.4624; neighbours 6 O at 1.85–2.24 Å
U ×4 at 0.4432 0.6853 0.6206; neighbours 7 O at 1.85–2.57 Å
U ×4 at 0.9945 0.6678 0.6803; neighbours 7 O at 1.82–2.37 Å
U ×4 at 0.7142 0.6976 0.8970; neighbours 7 O at 1.83–2.39 Å
V ×4 at 0.8398 0.3609 0.1658; neighbours 4 O at 1.65–1.78 Å
V ×4 at 0.4426 0.1094 0.7558; neighbours 4 O at 1.66–1.76 Å
O ×4 at 0.0085 0.0372 0.8219; neighbours 1 U at 1.84 Å, 3 Rb at 2.89–3.29 Å
O ×4 at 0.3089 0.8985 0.4765; neighbours 1 U at 1.85 Å, 3 Rb at 2.83–2.88 Å
O ×4 at 0.2586 0.3090 0.3957; neighbours 3 U at 2.24–2.31 Å, 1 Rb at 3.70 Å
O ×4 at 0.6987 0.6521 0.7028; neighbours 1 V at 1.76 Å, 2 U at 2.35–2.44 Å, 2 Rb at 3.25–3.68 Å
O ×4 at 0.5408 0.3101 0.8564; neighbours 1 U at 1.85 Å, 3 Rb at 2.81–3.05 Å
O ×4 at 0.9238 0.1936 0.7259; neighbours 1 V at 1.69 Å, 1 U at 2.37 Å, 2 Rb at 3.34–3.48 Å
O ×4 at 0.3352 0.6512 0.7059; neighbours 1 V at 1.73 Å, 2 U at 2.35–2.57 Å
O ×4 at 0.8863 0.1786 0.8921; neighbours 3 U at 2.23–2.29 Å, 1 Rb at 3.03 Å
O ×4 at 0.6114 0.7629 0.4710; neighbours 3 U at 2.24–2.30 Å, 1 Rb at 3.76 Å
O ×4 at 0.6555 0.2726 0.4618; neighbours 2 U at 2.13 Å, 2 Rb at 3.45–3.61 Å
O ×4 at 0.5605 0.4428 0.3950; neighbours 1 U at 1.85 Å, 3 Rb at 2.81–3.03 Å
O ×4 at 0.9109 0.8507 0.5607; neighbours 1 U at 1.85 Å, 3 Rb at 2.80–2.93 Å
O ×4 at 0.9871 0.1623 0.6235; neighbours 1 V at 1.74 Å, 2 U at 2.39–2.59 Å, 1 Rb at 3.31 Å
O ×4 at 0.8161 0.4765 0.1736; neighbours 1 V at 1.65 Å, 3 Rb at 2.86–3.06 Å
O ×4 at 0.2555 0.8520 0.9320; neighbours 1 U at 1.85 Å, 3 Rb at 2.81–2.97 Å
O ×4 at 0.9947 0.7033 0.1857; neighbours 1 U at 1.82 Å, 2 Rb at 2.69–2.89 Å
O ×4 at 0.3753 0.8068 0.3747; neighbours 1 V at 1.78 Å, 2 U at 2.33–2.44 Å, 2 Rb at 3.08–3.76 Å
O ×4 at 0.4375 0.5085 0.2526; neighbours 1 V at 1.66 Å, 3 Rb at 2.76–2.84 Å
O ×4 at 0.7015 0.8195 0.8712; neighbours 1 U at 1.83 Å, 3 Rb at 2.72–3.34 Å
O ×4 at 0.2872 0.0721 0.5840; neighbours 1 U at 1.84 Å, 3 Rb at 2.75–2.85 Å
O ×4 at 0.9741 0.7661 0.4660; neighbours 3 U at 2.23–2.28 Å, 2 Rb at 3.40–3.51 Å
O ×4 at 0.6294 0.8445 0.3070; neighbours 1 V at 1.70 Å, 1 U at 2.32 Å, 2 Rb at 3.32–3.55 Å
O ×4 at 0.1521 0.1012 0.9863; neighbours 1 U at 1.85 Å, 3 Rb at 2.76–2.84 Å
Volume 626.3 Å³ per formula unit, formation energy -2451 kcal/mol

### Li7NbS6
Space group Pc (No. 7), 28 atoms in the conventional cell
Cell: a = 7.002 Å, b = 7.129 Å, c = 12.191 Å, β = 123.91 °
Li ×2 at 0.8835 0.4275 0.6869; neighbours 4 S at 2.42–2.53 Å
Li ×2 at 0.5921 0.0470 0.6508; neighbours 4 S at 2.51–2.72 Å
Li ×2 at 0.1715 0.6777 0.9697; neighbours 4 S at 2.42–2.62 Å
Li ×2 at 0.5528 0.6390 0.5171; neighbours 4 S at 2.40–2.62 Å
Li ×2 at 0.5635 0.4355 0.3049; neighbours 4 S at 2.43–2.55 Å
Li ×2 at 0.7534 0.1164 0.4270; neighbours 4 S at 2.37–2.56 Å
Li ×2 at 0.1694 0.8781 0.7889; neighbours 4 S at 2.51–2.64 Å
Nb ×2 at 0.0445 0.2295 0.9884; neighbours 4 S at 2.25–2.27 Å
S ×2 at 0.8022 0.7399 0.7517; neighbours 7 Li at 2.45–2.56 Å
S ×2 at 0.5324 0.2888 0.4851; neighbours 7 Li at 2.37–2.61 Å
S ×2 at 0.1623 0.4781 0.1268; neighbours 1 Nb at 2.26 Å, 3 Li at 2.42–2.53 Å
S ×2 at 0.1813 0.2305 0.8598; neighbours 1 Nb at 2.25 Å, 3 Li at 2.40–2.64 Å
S ×2 at 0.6546 0.7779 0.3565; neighbours 1 Nb at 2.27 Å, 4 Li at 2.51–2.62 Å
S ×2 at 0.1644 0.0403 0.6048; neighbours 1 Nb at 2.26 Å, 4 Li at 2.51–2.72 Å
Volume 252.5 Å³ per formula unit, formation energy -432 kcal/mol

### CH3NOSi
Space group Pnma (No. 62), 28 atoms in the conventional cell
Cell: a = 7.809 Å, b = 6.354 Å, c = 6.888 Å
Si ×4 at 0.2685 0.2500 0.8219; neighbours 3 H at 1.47 Å, 1 N at 1.74 Å
H ×4 at 0.2090 0.2500 0.6194; neighbours 1 Si at 1.47 Å
H ×8 at 0.3655 0.0587 0.8681; neighbours 1 Si at 1.47 Å
C ×4 at 0.9998 0.2500 0.1055; neighbours 1 O at 1.17 Å, 1 N at 1.19 Å
N ×4 at 0.0824 0.2500 0.9595; neighbours 1 C at 1.19 Å, 1 Si at 1.74 Å
O ×4 at 0.9100 0.2500 0.2421; neighbours 1 C at 1.17 Å
Volume 85.4 Å³ per formula unit, formation energy -54 kcal/mol

# Relaxed crystal structures (±0.7 kcal/mol per atom)

### Mg14ZnSiO16
Space group Cm (No. 8), 64 atoms in the conventional cell
Cell: a = 11.890 Å, b = 11.857 Å, c = 4.273 Å, β = 90.01 °
Mg ×4; neighbours 6 O at 1.97–2.14 Å
Mg ×4; neighbours 6 O at 2.09–2.14 Å
Mg ×4; neighbours 6 O at 2.09–2.14 Å
Mg ×4; neighbours 6 O at 2.06–2.17 Å
Mg ×4; neighbours 6 O at 2.09–2.18 Å
Mg ×2; neighbours 6 O at 2.02–2.14 Å
Mg ×4; neighbours 6 O at 2.06–2.20 Å
Mg ×2; neighbours 6 O at 2.08–2.17 Å
Zn ×2; neighbours 6 O at 2.09–2.14 Å
Si ×2; neighbours 3 O at 1.64–1.92 Å
O ×4; neighbours 5 Mg at 2.02–2.14 Å, 1 Zn at 2.13 Å
O ×4; neighbours 1 Si at 1.92 Å, 5 Mg at 2.09–2.20 Å
O ×4; neighbours 5 Mg at 2.08–2.17 Å, 1 Zn at 2.09 Å
O ×4; neighbours 5 Mg at 1.97–2.16 Å
O ×2; neighbours 6 Mg at 2.09–2.14 Å
O ×4; neighbours 6 Mg at 2.08–2.14 Å
O ×2; neighbours 6 Mg at 2.09–2.14 Å
O ×2; neighbours 4 Mg at 2.11 Å, 2 Zn at 2.14 Å
O ×4; neighbours 6 Mg at 2.06–2.16 Å
O ×2; neighbours 1 Si at 1.64 Å, 4 Mg at 2.17 Å
Volume 301.2 Å³ per formula unit, formation energy -2122 kcal/mol

---

### KSbO3
Space group P-1 (No. 2), 10 atoms in the conventional cell
Cell: a = 3.888 Å, b = 6.426 Å, c = 7.025 Å, α = 103.28 °, β = 90.98 °, γ = 92.47 °
K ×2; neighbours 7 O at 2.59–3.21 Å
Sb ×2; neighbours 5 O at 1.96–2.12 Å
O ×2; neighbours 2 Sb at 1.96–2.07 Å, 2 K at 2.66–2.77 Å
O ×2; neighbours 2 Sb at 2.03–2.06 Å, 2 K at 2.75–3.21 Å
O ×2; neighbours 1 O at 1.47 Å, 1 Sb at 2.12 Å, 3 K at 2.59–2.81 Å
Volume 85.3 Å³ per formula unit, formation energy -160 kcal/mol

---

### Sr2MnRuO6
Space group I4/m (No. 87), 20 atoms in the conventional cell
Cell: a = 5.372 Å, c = 8.188 Å
Sr ×4; neighbours 12 O at 2.58–3.03 Å
Mn ×2; neighbours 6 O at 1.91–2.15 Å
Ru ×2; neighbours 6 O at 1.94 Å
O ×8; neighbours 1 Mn at 1.91 Å, 1 Ru at 1.95 Å, 4 Sr at 2.58–3.03 Å
O ×4; neighbours 1 Ru at 1.94 Å, 1 Mn at 2.15 Å, 4 Sr at 2.69 Å
Volume 118.1 Å³ per formula unit, formation energy -522 kcal/mol

---

### MgV6O15
Space group P1 (No. 1), 22 atoms in the conventional cell
Cell: a = 3.613 Å, b = 8.106 Å, c = 9.909 Å, α = 66.48 °, β = 83.14 °, γ = 80.12 °
Mg ×1; neighbours 5 O at 1.99–2.19 Å
V ×1; neighbours 6 O at 1.59–2.25 Å
V ×1; neighbours 6 O at 1.66–2.27 Å
V ×1; neighbours 6 O at 1.62–2.73 Å
V ×1; neighbours 6 O at 1.57–2.37 Å
V ×1; neighbours 6 O at 1.71–2.26 Å
V ×1; neighbours 6 O at 1.57–2.42 Å
O ×1; neighbours 4 V at 1.85–2.37 Å
O ×1; neighbours 2 V at 1.59–2.73 Å
O ×1; neighbours 3 V at 1.89–1.94 Å
O ×1; neighbours 3 V at 1.88–1.95 Å
O ×1; neighbours 3 V at 1.78–2.24 Å
O ×1; neighbours 1 V at 1.62 Å, 1 Mg at 2.18 Å
O ×1; neighbours 1 V at 1.57 Å
O ×1; neighbours 1 V at 1.71 Å, 2 Mg at 2.03–2.07 Å
O ×1; neighbours 2 V at 1.74–2.01 Å, 1 Mg at 2.19 Å
O ×1; neighbours 1 V at 1.57 Å
O ×1; neighbours 3 V at 1.80–2.03 Å
O ×1; neighbours 3 V at 1.89–1.94 Å
O ×1; neighbours 3 V at 1.84–2.03 Å
O ×1; neighbours 2 V at 1.66–2.42 Å, 1 Mg at 1.99 Å
O ×1; neighbours 4 V at 1.89–2.27 Å
Volume 261.7 Å³ per formula unit, formation energy -1227 kcal/mol